Relaxed crystal structures (computed, ±5 kJ/mol per atom)

Li2TiN2
Space group P-3m1 (No. 164), 5 atoms in the conventional cell
Cell: a = 3.059 Å, c = 5.355 Å
Li ×2 at 0.6667 0.3333 0.3715; neighbours 4 N at 1.96–2.23 Å
Ti ×1 at 0.0000 0.0000 0.0000; neighbours 6 N at 2.10 Å
N ×2 at 0.6667 0.3333 0.7874; neighbours 4 Li at 1.96–2.23 Å, 3 Ti at 2.10 Å
Volume 43.4 Å³ per formula unit, formation energy -538 kJ/mol
Same arrangement of atoms: Li2CrN2, Li2SnN2

Li3TiN2
Space group Ia-3 (No. 206), 96 atoms in the conventional cell
Cell: a = 9.656 Å
Li ×48 at 0.3640 0.4056 0.8598; neighbours 4 N at 2.07–2.30 Å
Ti ×16 at 0.6318 0.3682 0.8682; neighbours 4 N at 1.98–2.01 Å
N ×8 at 0.2500 0.7500 0.2500; neighbours 2 Ti at 1.98 Å, 6 Li at 2.14 Å
N ×24 at 0.7500 0.4783 0.0000; neighbours 2 Ti at 2.01 Å, 6 Li at 2.07–2.30 Å
Volume 56.3 Å³ per formula unit, formation energy -496 kJ/mol
Same arrangement of atoms: Li3AlN2, Li3GaN2, Na3InN2, Li3CrN2

Li3VN2
Space group P-1 (No. 2), 24 atoms in the conventional cell
Cell: a = 6.715 Å, b = 6.859 Å, c = 6.992 Å, α = 62.47 °, β = 62.02 °, γ = 60.91 °
Li ×2 at 0.4095 0.2515 0.4042; neighbours 3 N at 2.07–2.11 Å
Li ×2 at 0.5777 0.5623 0.2678; neighbours 3 N at 2.08–2.11 Å
Li ×2 at 0.0754 0.5756 0.5967; neighbours 3 N at 2.02–2.07 Å
Li ×2 at 0.5859 0.1014 0.0502; neighbours 3 N at 1.94–2.10 Å
Li ×2 at 0.7314 0.0838 0.6051; neighbours 3 N at 2.06–2.08 Å
Li ×2 at 0.2750 0.5719 0.0651; neighbours 3 N at 1.96–2.12 Å
V ×2 at 0.0663 0.0751 0.7864; neighbours 3 N at 1.81–1.95 Å, 2 V at 2.52–2.67 Å
V ×2 at 0.9134 0.7178 0.9485; neighbours 3 N at 1.76–2.07 Å, 2 V at 2.49–2.67 Å
N ×2 at 0.7811 0.2671 0.7345; neighbours 1 V at 1.81 Å, 5 Li at 1.96–2.11 Å
N ×2 at 0.2317 0.7812 0.7399; neighbours 2 V at 1.87–2.07 Å, 4 Li at 2.07–2.12 Å
N ×2 at 0.7409 0.7636 0.2500; neighbours 2 V at 1.95–1.96 Å, 4 Li at 2.06–2.11 Å
N ×2 at 0.7472 0.7422 0.7998; neighbours 1 V at 1.76 Å, 5 Li at 1.94–2.11 Å
Volume 59.2 Å³ per formula unit, formation energy -381 kJ/mol

LiV2N3
Space group Cmcm (No. 63), 24 atoms in the conventional cell
Cell: a = 9.986 Å, b = 5.892 Å, c = 4.088 Å
Li ×4 at 0.5000 0.1519 0.7500; neighbours 5 N at 2.07–2.12 Å
V ×8 at 0.1650 0.1615 0.7500; neighbours 5 N at 1.82–2.05 Å, 4 V at 2.79–2.85 Å
N ×8 at 0.1762 0.1597 0.2500; neighbours 4 V at 1.90–2.05 Å, 1 Li at 2.08 Å
N ×4 at 0.5000 0.2072 0.2500; neighbours 2 V at 1.82 Å, 3 Li at 2.07–2.12 Å
Volume 60.1 Å³ per formula unit, formation energy -515 kJ/mol

Li3V6N11
Space group P1 (No. 1), 40 atoms in the conventional cell
Cell: a = 5.150 Å, b = 9.842 Å, c = 10.405 Å, α = 89.95 °, β = 88.83 °, γ = 89.17 °
Li ×1 at 0.2043 0.6581 0.8324; neighbours 3 N at 2.11–2.24 Å
Li ×1 at 0.0765 0.3412 0.2252; neighbours 3 N at 2.10–2.14 Å
Li ×1 at 0.1351 0.8182 0.3017; neighbours 3 N at 2.16–2.28 Å
Li ×1 at 0.9176 0.1984 0.6441; neighbours 4 N at 2.10–2.27 Å
Li ×1 at 0.9748 0.5254 0.5838; neighbours 3 N at 2.03–2.07 Å
Li ×1 at 0.0179 0.0735 0.0336; neighbours 5 N at 2.18–2.45 Å
V ×1 at 0.4953 0.5632 0.2816; neighbours 4 N at 1.74–1.89 Å
V ×1 at 0.4423 0.4061 0.7029; neighbours 4 N at 1.77–1.83 Å
V ×1 at 0.4854 0.9359 0.7821; neighbours 4 N at 1.75–1.88 Å
V ×1 at 0.4408 0.0869 0.2021; neighbours 4 N at 1.77–1.84 Å
V ×1 at 0.4730 0.7124 0.5716; neighbours 4 N at 1.76–1.88 Å
V ×1 at 0.4404 0.2648 0.4422; neighbours 4 N at 1.74–1.84 Å
V ×1 at 0.4477 0.2284 0.9427; neighbours 4 N at 1.76–1.84 Å
V ×1 at 0.4816 0.7864 0.0704; neighbours 4 N at 1.76–1.89 Å
V ×1 at 0.9198 0.0931 0.3669; neighbours 4 N at 1.76–1.88 Å
V ×1 at 0.9477 0.8793 0.6062; neighbours 4 N at 1.77–1.87 Å
V ×1 at 0.9251 0.3913 0.8719; neighbours 4 N at 1.76–1.89 Å
V ×1 at 0.9539 0.6141 0.1107; neighbours 4 N at 1.75–1.88 Å
N ×1 at 0.4457 0.6937 0.4043; neighbours 2 V at 1.76–1.82 Å, 1 Li at 2.28 Å
N ×1 at 0.3111 0.2798 0.5978; neighbours 2 V at 1.74–1.80 Å, 1 Li at 2.23 Å
N ×1 at 0.4720 0.8001 0.9014; neighbours 2 V at 1.76–1.82 Å, 1 Li at 2.11 Å
N ×1 at 0.3134 0.2186 0.0991; neighbours 2 V at 1.76–1.81 Å, 2 Li at 2.14–2.22 Å
N ×1 at 0.3306 0.5681 0.6537; neighbours 2 V at 1.77–1.81 Å, 2 Li at 2.03–2.15 Å
N ×1 at 0.3656 0.4158 0.3478; neighbours 2 V at 1.74–1.82 Å, 1 Li at 2.12 Å
N ×1 at 0.3485 0.0770 0.8614; neighbours 2 V at 1.75–1.80 Å, 1 Li at 2.45 Å
N ×1 at 0.3229 0.9312 0.1446; neighbours 2 V at 1.77–1.80 Å, 2 Li at 2.19–2.40 Å
N ×1 at 0.8246 0.5107 0.2343; neighbours 2 V at 1.76–1.82 Å, 1 Li at 2.10 Å
N ×1 at 0.7878 0.3978 0.7122; neighbours 2 V at 1.78–1.82 Å, 2 Li at 2.07–2.18 Å
N ×1 at 0.7982 0.9915 0.7186; neighbours 2 V at 1.77–1.82 Å, 1 Li at 2.27 Å
N ×1 at 0.7853 0.0893 0.2100; neighbours 2 V at 1.78 Å, 1 Li at 2.18 Å
N ×1 at 0.8061 0.7153 0.6134; neighbours 2 V at 1.78 Å, 1 Li at 2.07 Å
N ×1 at 0.7810 0.2285 0.4576; neighbours 2 V at 1.77–1.80 Å, 1 Li at 2.10 Å
N ×1 at 0.7922 0.2495 0.9532; neighbours 2 V at 1.77–1.79 Å, 1 Li at 2.24 Å
N ×1 at 0.8082 0.7758 0.1242; neighbours 2 V at 1.75–1.79 Å
N ×1 at 0.2786 0.1276 0.3565; neighbours 3 V at 1.84–1.88 Å
N ×1 at 0.2997 0.8640 0.6442; neighbours 3 V at 1.87–1.88 Å
N ×1 at 0.2905 0.3720 0.8596; neighbours 3 V at 1.83–1.89 Å
N ×1 at 0.3095 0.6346 0.1416; neighbours 3 V at 1.88 Å
N ×1 at 0.9024 0.5495 0.9499; neighbours 2 V at 1.76–1.82 Å, 1 Li at 2.24 Å
N ×1 at 0.9098 0.9329 0.4424; neighbours 2 V at 1.76–1.80 Å, 1 Li at 2.16 Å
Volume 263.6 Å³ per formula unit, formation energy -951 kJ/mol

LiVN2
Space group Pna2_1 (No. 33), 16 atoms in the conventional cell
Cell: a = 5.426 Å, b = 6.586 Å, c = 4.978 Å
Li ×4 at 0.0804 0.3779 0.9899; neighbours 4 N at 2.06–2.12 Å
V ×4 at 0.0749 0.8746 0.0036; neighbours 4 N at 1.80–1.81 Å
N ×4 at 0.0567 0.8977 0.3625; neighbours 2 V at 1.80 Å, 2 Li at 2.06 Å
N ×4 at 0.1032 0.3479 0.4139; neighbours 2 V at 1.81 Å, 2 Li at 2.10–2.12 Å
Volume 44.5 Å³ per formula unit, formation energy -287 kJ/mol

LiVN
Space group P2_1/m (No. 11), 12 atoms in the conventional cell
Cell: a = 4.966 Å, b = 3.117 Å, c = 7.002 Å, β = 94.00 °
Li ×2 at 0.4634 0.7500 0.0939; neighbours 4 N at 1.94–2.09 Å
Li ×2 at 0.1137 0.7500 0.5611; neighbours 3 N at 1.91–2.47 Å
V ×2 at 0.9710 0.7500 0.1562; neighbours 4 N at 1.95–2.09 Å, 2 V at 2.72 Å
V ×2 at 0.5914 0.7500 0.6404; neighbours 4 N at 2.00–2.08 Å, 2 V at 2.62 Å
N ×2 at 0.6869 0.7500 0.3574; neighbours 4 Li at 1.91–2.47 Å, 4 V at 2.06–2.08 Å
N ×2 at 0.7693 0.7500 0.9064; neighbours 3 Li at 1.94–2.08 Å, 4 V at 1.95–2.09 Å
Volume 27.0 Å³ per formula unit, formation energy -173 kJ/mol

LiWN2
Space group R3m (No. 160), 12 atoms in the conventional cell
Cell: a = 2.937 Å, c = 15.958 Å
Li ×3 at 0.6667 0.3333 0.5039; neighbours 6 N at 2.17–2.32 Å
W ×3 at 0.3333 0.6667 0.6634; neighbours 6 N at 2.07 Å
N ×3 at 0.0000 0.0000 0.4043; neighbours 3 W at 2.07 Å, 3 Li at 2.32 Å
N ×3 at 0.0000 0.0000 0.5884; neighbours 3 W at 2.08 Å, 3 Li at 2.17 Å
Volume 39.7 Å³ per formula unit, formation energy -165 kJ/mol
Same arrangement of atoms: LiHfS2, MgCoS2

* * *

Relaxed crystal structures (±1.2 kcal/mol per atom)

### Li3W2N5
Space group C2 (No. 5), 80 atoms in the conventional cell
Cell: a = 15.196 Å, b = 8.062 Å, c = 10.870 Å, β = 131.89 °
Li ×4; neighbours 3 N at 2.09–2.35 Å
Li ×4; neighbours 5 N at 2.09–2.47 Å
Li ×4; neighbours 5 N at 2.08–2.51 Å
Li ×4; neighbours 4 N at 2.00–2.39 Å
Li ×2; neighbours 2 N at 2.20 Å
Li ×2; neighbours 4 N at 2.12–2.29 Å
Li ×2; neighbours 4 N at 2.00–2.07 Å
Li ×2; neighbours 4 N at 2.02–2.40 Å
W ×4; neighbours 5 N at 1.76–2.74 Å
W ×4; neighbours 5 N at 1.75–2.56 Å
W ×4; neighbours 4 N at 1.76–1.93 Å
W ×4; neighbours 4 N at 1.79–1.93 Å
N ×4; neighbours 1 W at 1.76 Å, 4 Li at 2.00–2.51 Å
N ×4; neighbours 1 W at 1.75 Å, 3 Li at 2.00–2.09 Å
N ×4; neighbours 2 W at 1.79–2.74 Å, 4 Li at 2.09–2.40 Å
N ×4; neighbours 2 W at 1.76–2.56 Å, 3 Li at 2.07–2.39 Å
N ×4; neighbours 2 W at 1.90–1.95 Å, 2 Li at 2.18–2.35 Å
N ×4; neighbours 2 W at 1.85–1.95 Å, 2 Li at 2.16–2.29 Å
N ×4; neighbours 2 W at 1.88–1.93 Å, 2 Li at 2.07–2.47 Å
N ×4; neighbours 2 W at 1.93 Å, 2 Li at 2.13 Å
N ×4; neighbours 2 W at 1.91–1.96 Å, 1 Li at 2.05 Å
N ×4; neighbours 2 W at 1.85–2.02 Å, 1 Li at 2.08 Å
Volume 123.9 Å³ per formula unit, formation energy −106 kcal/mol

### Li3YN2
Space group Ia-3 (No. 206), 96 atoms in the conventional cell
Cell: a = 10.435 Å
Li ×48; neighbours 3 N at 2.01–2.29 Å
Y ×16; neighbours 4 N at 2.27 Å
N ×8; neighbours 2 Y at 2.28 Å, 6 Li at 2.29 Å
N ×24; neighbours 4 Li at 2.01–2.13 Å, 2 Y at 2.27 Å
Volume 71.0 Å³ per formula unit, formation energy −125 kcal/mol
Same arrangement of atoms: Li3ZrN2